# Crystal structures (calculated, machine-learned potential, ±1.2 kcal/mol per atom)

### MgB2H8
Space group Ia-3d (No. 230), 264 atoms in the conventional cell
Cell: a = 15.622 Å
Mg ×24 at 0.7500 0.8750 0.5000
B ×48 at 0.3750 0.3128 0.0628
H ×96 at 0.3140 0.2701 0.0393
H ×96 at 0.8679 0.8896 0.5517
Volume 158.8 Å³ per formula unit, formation energy -61 kcal/mol

---

### MgB2H8
Space group F222 (No. 22), 88 atoms in the conventional cell
Cell: a = 9.781 Å, b = 11.072 Å, c = 11.893 Å
Mg ×4 at 0.0000 0.0000 0.0000
Mg ×4 at 0.7500 0.2500 0.2500
B ×16 at 0.0978 0.8609 0.1315
H ×16 at 0.6304 0.3965 0.2245
H ×16 at 0.1648 0.9189 0.0636
H ×16 at 0.1216 0.7549 0.1137
H ×16 at 0.9747 0.8740 0.1242
Volume 161.0 Å³ per formula unit, formation energy -60 kcal/mol

---

### MgH20B4N2
Space group P2_12_12_1 (No. 19), 108 atoms in the conventional cell
Cell: a = 4.766 Å, b = 13.047 Å, c = 14.348 Å
Mg ×4 at 0.7140 0.0092 0.3646
B ×4 at 0.9498 0.8826 0.7448
B ×4 at 0.0341 0.5948 0.5127
B ×4 at 0.9086 0.8641 0.2785
B ×4 at 0.5865 0.8586 0.9646
H ×4 at 0.8344 0.7070 0.3204
H ×4 at 0.1637 0.7396 0.3321
H ×4 at 0.9294 0.7773 0.4085
H ×4 at 0.5356 0.9618 0.0844
H ×4 at 0.2972 0.8712 0.0812
H ×4 at 0.6153 0.8448 0.1160
H ×4 at 0.7027 0.9086 0.7531
H ×4 at 0.0163 0.8982 0.6647
H ×4 at 0.1059 0.9333 0.7951
H ×4 at 0.9691 0.7935 0.7677
H ×4 at 0.9778 0.5642 0.4355
H ×4 at 0.2881 0.5801 0.5259
H ×4 at 0.9872 0.6849 0.5257
H ×4 at 0.8916 0.5461 0.5692
H ×4 at 0.6571 0.8830 0.2818
H ×4 at 0.0494 0.9339 0.3108
H ×4 at 0.9775 0.8498 0.1988
H ×4 at 0.8390 0.8721 0.9564
H ×4 at 0.5289 0.7711 0.9477
H ×4 at 0.4499 0.9150 0.9139
N ×4 at 0.9636 0.7658 0.3392
N ×4 at 0.5033 0.8864 0.0687
Volume 223.0 Å³ per formula unit, formation energy -164 kcal/mol

---

### MgH20B3N3
Space group P1 (No. 1), 54 atoms in the conventional cell
Cell: a = 5.364 Å, b = 9.188 Å, c = 9.248 Å, α = 90.44 °, β = 90.86 °, γ = 90.87 °
Mg ×1 at 0.5522 0.0073 0.4978
Mg ×1 at 0.5658 0.4998 0.9947
B ×1 at 0.3461 0.8532 0.6481
B ×1 at 0.3403 0.1484 0.3407
B ×1 at 0.3110 0.3486 0.8349
B ×1 at 0.3443 0.6372 0.1499
B ×1 at 0.8870 0.9803 0.0133
B ×1 at 0.8934 0.4964 0.5227
H ×1 at 0.5723 0.8452 0.6631
H ×1 at 0.2888 0.9805 0.6703
H ×1 at 0.8329 0.5908 0.7723
H ×1 at 0.7802 0.9846 0.8970
H ×1 at 0.2538 0.9425 0.9190
H ×1 at 0.3023 0.0186 0.3131
H ×1 at 0.7650 0.3910 0.2347
H ×1 at 0.3394 0.2973 0.7160
H ×1 at 0.1117 0.3154 0.8868
H ×1 at 0.7941 0.2429 0.6056
H ×1 at 0.8092 0.0715 0.0962
H ×1 at 0.2067 0.1159 0.9477
H ×1 at 0.5656 0.6533 0.1800
H ×1 at 0.2118 0.7003 0.2323
H ×1 at 0.7238 0.7796 0.3562
H ×1 at 0.9632 0.8644 0.4265
H ×1 at 0.8706 0.8606 0.0656
H ×1 at 0.2757 0.0106 0.0839
H ×1 at 0.2994 0.5050 0.1527
H ×1 at 0.8343 0.9233 0.2774
H ×1 at 0.7883 0.4224 0.4308
H ×1 at 0.3230 0.4824 0.8264
H ×1 at 0.7380 0.1299 0.7361
H ×1 at 0.9698 0.1028 0.6301
H ×1 at 0.8716 0.4404 0.6400
H ×1 at 0.2830 0.5573 0.5667
H ×1 at 0.2727 0.1694 0.4658
H ×1 at 0.8003 0.2703 0.1078
H ×1 at 0.9870 0.4104 0.1193
H ×1 at 0.2577 0.3991 0.4846
H ×1 at 0.2389 0.7723 0.7286
H ×1 at 0.7420 0.7337 0.8623
H ×1 at 0.9769 0.6423 0.9210
H ×1 at 0.8189 0.6200 0.5242
H ×1 at 0.2226 0.5497 0.3929
H ×1 at 0.4798 0.3028 0.9136
H ×1 at 0.2949 0.8236 0.5211
H ×1 at 0.3110 0.6791 0.0256
H ×1 at 0.5655 0.1713 0.3372
H ×1 at 0.2305 0.2249 0.2577
N ×1 at 0.8053 0.6306 0.8739
N ×1 at 0.8053 0.3794 0.1280
N ×1 at 0.7895 0.1352 0.6309
N ×1 at 0.7963 0.8808 0.3762
N ×1 at 0.1773 0.0146 0.9890
N ×1 at 0.1856 0.5008 0.4889
Volume 227.8 Å³ per formula unit, formation energy -190 kcal/mol

---

### Na2MgH16B12O28
Space group P2_1/c (No. 14), 118 atoms in the conventional cell
Cell: a = 7.739 Å, b = 7.451 Å, c = 18.785 Å, β = 97.73 °
Na ×4 at 0.2994 0.8194 0.6646
Mg ×2 at 0.0000 0.5000 0.5000
B ×4 at 0.2507 0.5416 0.9725
B ×4 at 0.9801 0.6592 0.7558
B ×4 at 0.0295 0.6969 0.8868
B ×4 at 0.3250 0.8441 0.9340
B ×4 at 0.1858 0.8988 0.8006
B ×4 at 0.5000 0.9359 0.8389
H ×4 at 0.8337 0.7411 0.9441
H ×4 at 0.9892 0.6585 0.6218
H ×4 at 0.6578 0.9831 0.9829
H ×4 at 0.7566 0.9344 0.8541
H ×4 at 0.9929 0.8238 0.5717
H ×4 at 0.6356 0.9040 0.7168
H ×4 at 0.5813 0.6275 0.9751
H ×4 at 0.6882 0.7682 0.6627
O ×4 at 0.0889 0.5493 0.9346
O ×4 at 0.2529 0.9743 0.9796
O ×4 at 0.1858 0.8059 0.8720
O ×4 at 0.9162 0.8177 0.9223
O ×4 at 0.0445 0.7048 0.5814
O ×4 at 0.9040 0.5704 0.6955
O ×4 at 0.3633 0.9257 0.7862
O ×4 at 0.4831 0.9111 0.9094
O ×4 at 0.9355 0.6260 0.8219
O ×4 at 0.1004 0.7853 0.7448
O ×4 at 0.6016 0.8581 0.6686
O ×4 at 0.3691 0.6762 0.9718
O ×4 at 0.6609 0.9769 0.8189
O ×4 at 0.7076 0.6074 0.9859
Volume 536.7 Å³ per formula unit, formation energy -2855 kcal/mol

---

### MgNiH12B2P2O16
Space group R32 (No. 155), 306 atoms in the conventional cell
Cell: a = 14.894 Å, c = 13.716 Å
Mg ×9 at 0.4980 0.0000 0.5000
Ni ×9 at 0.8321 0.1654 0.6667
B ×9 at 0.5237 0.8570 0.6667
B ×9 at 0.1905 0.0000 0.5000
P ×9 at 0.1443 0.4777 0.6667
P ×9 at 0.8104 0.0000 0.5000
H ×18 at 0.7746 0.5512 0.5030
H ×18 at 0.1061 0.8917 0.6680
H ×18 at 0.3644 0.3331 0.4140
H ×18 at 0.6972 0.6972 0.5813
H ×18 at 0.1398 0.1649 0.2479
H ×18 at 0.1381 0.9754 0.7467
O ×18 at 0.4403 0.3721 0.4126
O ×18 at 0.7730 0.7349 0.5796
O ×18 at 0.6318 0.5605 0.4191
O ×18 at 0.9658 0.7372 0.5860
O ×18 at 0.1047 0.2056 0.2396
O ×18 at 0.1040 0.8998 0.7382
O ×18 at 0.7564 0.5068 0.3714
O ×18 at 0.0898 0.9158 0.5373
Volume 292.8 Å³ per formula unit, formation energy -1440 kcal/mol